# Relaxed crystal structures (computed, machine-learned potential, ±0.03 eV/atom)

### Na4Ga3Si3BrO12
Space group P-43n (No. 218), 46 atoms in the conventional cell
Cell: a = 8.969 Å
Na ×8 at 0.8194 0.8194 0.1806; neighbours 3 O at 2.29 Å, 1 Br at 2.81 Å
Ga ×6 at 0.0000 0.2500 0.5000; neighbours 4 O at 1.82 Å
Si ×6 at 0.0000 0.5000 0.7500; neighbours 4 O at 1.62 Å
Br ×2 at 0.0000 0.0000 0.0000; neighbours 4 Na at 2.81 Å
O ×24 at 0.9302 0.6349 0.6516; neighbours 1 Si at 1.62 Å, 1 Ga at 1.82 Å, 1 Na at 2.29 Å
Volume 360.8 Å³ per formula unit, formation energy -2.623 eV/atom
Same arrangement of atoms: Ag4Be3P3BrO12, Li4Be3P3BrO12, Be3Mn4Si3SO12, Li4Al3Ge3IO12

### Rb3GaBr6
Space group Fm-3m (No. 225), 40 atoms in the conventional cell
Cell: a = 11.266 Å
Rb ×8 at 0.2500 0.7500 0.2500; neighbours 12 Br at 4.00 Å
Rb ×4 at 0.0000 0.5000 0.0000; neighbours 6 Br at 3.13 Å
Ga ×4 at 0.0000 0.5000 0.5000; neighbours 6 Br at 2.51 Å
Br ×24 at 0.2225 0.0000 0.0000; neighbours 1 Ga at 2.51 Å, 5 Rb at 3.13–4.00 Å
Volume 357.5 Å³ per formula unit, formation energy -1.531 eV/atom
Same arrangement of atoms: Rb3AuF6, Cs3ErCl6, K3ScI6, K3InF6

### Rb2TlGaBr6
Space group Fm-3m (No. 225), 40 atoms in the conventional cell
Cell: a = 11.132 Å
Rb ×8 at 0.7500 0.7500 0.2500; neighbours 12 Br at 3.95 Å
Tl ×4 at 0.5000 0.0000 0.5000; neighbours 6 Br at 3.05 Å
Ga ×4 at 0.5000 0.0000 0.0000; neighbours 6 Br at 2.51 Å
Br ×24 at 0.7258 0.0000 0.0000; neighbours 1 Ga at 2.51 Å, 1 Tl at 3.05 Å, 4 Rb at 3.95 Å
Volume 344.9 Å³ per formula unit, formation energy -1.316 eV/atom
Same arrangement of atoms: Na2LiAuF6, Eu2YVO6, Cs2CuPrCl6, Ba2NdUO6

### GaSb4Br4
Space group Pna2_1 (No. 33), 72 atoms in the conventional cell
Cell: a = 17.733 Å, b = 10.189 Å, c = 12.931 Å
Ga ×4 at 0.1764 0.5188 0.8045; neighbours 4 Br at 2.32 Å
Ga ×4 at 0.4958 0.5054 0.4858; neighbours 4 Br at 2.32–2.34 Å
Sb ×4 at 0.3233 0.8726 0.5905; neighbours 4 Sb at 2.83–3.14 Å
Sb ×4 at 0.9138 0.7172 0.7567; neighbours 4 Sb at 2.83–3.06 Å
Sb ×4 at 0.7985 0.3305 0.6446; neighbours 4 Sb at 2.83–3.14 Å
Sb ×4 at 0.2174 0.6527 0.3617; neighbours 4 Sb at 2.83–3.08 Å
Sb ×4 at 0.0545 0.5489 0.1563; neighbours 4 Sb at 2.89–3.06 Å
Sb ×4 at 0.9283 0.4663 0.8834; neighbours 4 Sb at 2.87–3.05 Å
Sb ×4 at 0.2033 0.9540 0.7296; neighbours 4 Sb at 2.91–3.00 Å
Sb ×4 at 0.7017 0.1450 0.3990; neighbours 4 Sb at 2.85–3.08 Å
Br ×4 at 0.0014 0.0268 0.8073; neighbours 1 Ga at 2.32 Å
Br ×4 at 0.5617 0.3185 0.5400; neighbours 1 Ga at 2.34 Å
Br ×4 at 0.6082 0.8211 0.8934; neighbours 1 Ga at 2.33 Å
Br ×4 at 0.8876 0.6800 0.3044; neighbours 1 Ga at 2.32 Å
Br ×4 at 0.5524 0.6906 0.5588; neighbours 1 Ga at 2.34 Å
Br ×4 at 0.8079 0.4116 0.1351; neighbours 1 Ga at 2.32 Å
Br ×4 at 0.1269 0.9937 0.0495; neighbours 1 Ga at 2.33 Å
Br ×4 at 0.7951 0.0050 0.8799; neighbours 1 Ga at 2.33 Å
Volume 292.0 Å³ per formula unit, formation energy -0.481 eV/atom

### Ga3Te3Br
Space group Pnma (No. 62), 28 atoms in the conventional cell
Cell: a = 10.856 Å, b = 4.063 Å, c = 18.823 Å
Ga ×4 at 0.6779 0.7500 0.4923; neighbours 1 Ga at 2.44 Å, 3 Te at 2.64–2.67 Å
Ga ×4 at 0.5606 0.7500 0.6027; neighbours 1 Ga at 2.44 Å, 3 Te at 2.66 Å
Ga ×4 at 0.6492 0.7500 0.1359; neighbours 1 Br at 2.34 Å, 3 Te at 2.62 Å
Te ×4 at 0.7409 0.7500 0.6988; neighbours 3 Ga at 2.64–2.67 Å
Te ×4 at 0.6621 0.7500 0.9966; neighbours 3 Ga at 2.62–2.67 Å
Te ×4 at 0.5855 0.7500 0.3626; neighbours 3 Ga at 2.64–2.66 Å
Br ×4 at 0.9425 0.7500 0.3297; neighbours 1 Ga at 2.34 Å
Volume 207.6 Å³ per formula unit, formation energy -0.568 eV/atom

### GdBr
Space group P-3m1 (No. 164), 4 atoms in the conventional cell
Cell: a = 3.795 Å, c = 9.888 Å
Gd ×2 at 0.6667 0.3333 0.8559; neighbours 3 Br at 2.92 Å
Br ×2 at 0.6667 0.3333 0.3399; neighbours 3 Gd at 2.92 Å
Volume 61.7 Å³ per formula unit, formation energy -1.356 eV/atom
Same arrangement of atoms: YI, ZrCl

### Gd2Br3
Space group C2/m (No. 12), 20 atoms in the conventional cell
Cell: a = 16.156 Å, b = 3.918 Å, c = 10.690 Å, β = 118.75 °
Gd ×4 at 0.8643 0.0000 0.7108; neighbours 5 Br at 2.87–2.98 Å
Gd ×4 at 0.0842 0.5000 0.9517; neighbours 5 Br at 2.90–3.44 Å
Br ×4 at 0.0483 0.0000 0.7308; neighbours 3 Gd at 2.88–2.90 Å
Br ×4 at 0.7299 0.5000 0.1203; neighbours 4 Gd at 2.87–3.44 Å
Br ×4 at 0.1573 0.5000 0.5107; neighbours 3 Gd at 2.96–2.98 Å
Volume 148.3 Å³ per formula unit, formation energy -1.716 eV/atom

### GdBr3
Space group C2/m (No. 12), 16 atoms in the conventional cell
Cell: a = 7.188 Å, b = 12.411 Å, c = 6.760 Å, β = 110.44 °
Gd ×4 at 0.0000 0.1664 0.0000; neighbours 6 Br at 2.82 Å
Br ×4 at 0.7273 0.5000 0.2563; neighbours 2 Gd at 2.82 Å
Br ×8 at 0.7432 0.6750 0.7511; neighbours 2 Gd at 2.82 Å
Volume 141.3 Å³ per formula unit, formation energy -2.101 eV/atom